Crystal structures (computed, from a machine-learned potential, ±0.03 eV/atom)

### Tl3CO3F
Space group P6_3/m (No. 176), 16 atoms in the conventional cell
Cell: a = 7.419 Å, c = 5.953 Å
Tl ×6; neighbours 5 O at 2.58–3.12 Å, 2 F at 2.71 Å
C ×2; neighbours 3 O at 1.28 Å
O ×6; neighbours 1 C at 1.28 Å, 5 Tl at 2.58–3.12 Å
F ×2; neighbours 6 Tl at 2.71 Å
Volume 141.9 Å³ per formula unit, formation energy -1.304 eV/atom

---

### TmC6O9F9
Space group P2_1/c (No. 14), 100 atoms in the conventional cell
Cell: a = 9.457 Å, b = 19.072 Å, c = 8.574 Å, β = 112.26 °
Tm ×4; neighbours 8 O at 2.08–2.97 Å
C ×4; neighbours 2 O at 1.20–1.30 Å, 1 C at 1.54 Å
C ×4; neighbours 2 O at 1.25 Å, 1 C at 1.55 Å
C ×4; neighbours 2 O at 1.24–1.27 Å, 1 C at 1.54 Å
C ×4; neighbours 3 F at 1.32–1.34 Å, 1 C at 1.54 Å
C ×4; neighbours 3 F at 1.33 Å, 1 C at 1.55 Å
C ×4; neighbours 3 F at 1.32 Å, 1 C at 1.54 Å
O ×4; neighbours 1 C at 1.30 Å, 1 Tm at 2.08 Å
O ×4; neighbours 1 C at 1.20 Å
O ×4; neighbours 1 C at 1.25 Å, 1 Tm at 2.24 Å
O ×4; neighbours 1 C at 1.25 Å, 1 Tm at 2.22 Å
O ×4; neighbours 1 C at 1.27 Å, 2 Tm at 2.21–2.58 Å
O ×4; neighbours 1 C at 1.24 Å, 1 Tm at 2.33 Å
O ×4; neighbours 1 O at 1.20 Å
O ×4; neighbours 1 O at 1.20 Å, 1 Tm at 2.63 Å
O ×4; neighbours 1 O at 1.20 Å, 1 Tm at 2.97 Å
F ×4; neighbours 1 C at 1.34 Å
F ×4; neighbours 1 C at 1.32 Å
F ×4; neighbours 1 C at 1.34 Å
F ×4; neighbours 1 C at 1.33 Å
F ×4; neighbours 1 C at 1.33 Å
F ×4; neighbours 1 C at 1.33 Å
F ×4; neighbours 1 C at 1.33 Å
F ×4; neighbours 1 C at 1.33 Å
F ×4; neighbours 1 C at 1.32 Å
Volume 357.8 Å³ per formula unit, formation energy -1.590 eV/atom

---

### C18PF17
Space group Pbcn (No. 60), 144 atoms in the conventional cell
Cell: a = 8.610 Å, b = 11.024 Å, c = 18.097 Å
P ×4; neighbours 2 F at 1.64 Å, 3 C at 1.81 Å
C ×8; neighbours 1 F at 1.32 Å, 2 C at 1.39 Å
C ×8; neighbours 1 F at 1.33 Å, 2 C at 1.38 Å
C ×8; neighbours 1 F at 1.32 Å, 2 C at 1.38 Å
C ×4; neighbours 2 C at 1.39 Å, 1 P at 1.81 Å
C ×8; neighbours 1 F at 1.33 Å, 2 C at 1.39 Å
C ×8; neighbours 1 F at 1.32 Å, 2 C at 1.38 Å
C ×8; neighbours 2 C at 1.39 Å, 1 P at 1.81 Å
C ×8; neighbours 1 F at 1.32 Å, 2 C at 1.39 Å
C ×8; neighbours 1 F at 1.33 Å, 2 C at 1.38 Å
C ×4; neighbours 1 F at 1.32 Å, 2 C at 1.39 Å
F ×8; neighbours 1 C at 1.33 Å
F ×8; neighbours 1 C at 1.32 Å
F ×8; neighbours 1 C at 1.32 Å
F ×8; neighbours 1 C at 1.32 Å
F ×8; neighbours 1 C at 1.32 Å
F ×8; neighbours 1 C at 1.33 Å
F ×8; neighbours 1 C at 1.33 Å
F ×8; neighbours 1 P at 1.64 Å
F ×4; neighbours 1 C at 1.32 Å
Volume 429.4 Å³ per formula unit, formation energy -0.886 eV/atom

---

### PtC8S4F12
Space group P2_1/c (No. 14), 50 atoms in the conventional cell
Cell: a = 4.899 Å, b = 15.168 Å, c = 9.883 Å, β = 101.28 °
Pt ×2; neighbours 4 S at 2.23 Å
C ×4; neighbours 2 C at 1.38–1.52 Å, 1 S at 1.69 Å
C ×4; neighbours 2 C at 1.38–1.52 Å, 1 S at 1.69 Å
C ×4; neighbours 3 F at 1.33 Å, 1 C at 1.52 Å
C ×4; neighbours 3 F at 1.33 Å, 1 C at 1.52 Å
S ×4; neighbours 1 C at 1.69 Å, 1 Pt at 2.24 Å
S ×4; neighbours 1 C at 1.69 Å, 1 Pt at 2.23 Å
F ×4; neighbours 1 C at 1.33 Å
F ×4; neighbours 1 C at 1.34 Å
F ×4; neighbours 1 C at 1.33 Å
F ×4; neighbours 1 C at 1.34 Å
F ×4; neighbours 1 C at 1.33 Å
F ×4; neighbours 1 C at 1.33 Å
Volume 360.1 Å³ per formula unit, formation energy -1.063 eV/atom

---

### C2SF6
Space group P2_1/c (No. 14), 36 atoms in the conventional cell
Cell: a = 6.411 Å, b = 5.496 Å, c = 14.387 Å, β = 116.46 °
C ×4; neighbours 3 F at 1.32 Å, 1 C at 1.53 Å
C ×4; neighbours 2 C at 1.33–1.53 Å, 1 S at 1.82 Å
S ×4; neighbours 3 F at 1.56–1.69 Å, 1 C at 1.82 Å
F ×4; neighbours 1 C at 1.33 Å
F ×4; neighbours 1 S at 1.56 Å
F ×4; neighbours 1 C at 1.32 Å
F ×4; neighbours 1 C at 1.33 Å
F ×4; neighbours 1 S at 1.68 Å
F ×4; neighbours 1 S at 1.69 Å
Volume 113.5 Å³ per formula unit, formation energy -1.333 eV/atom

---

### C2SF6
Space group P2_1 (No. 4), 18 atoms in the conventional cell
Cell: a = 5.537 Å, b = 7.317 Å, c = 6.260 Å, β = 104.37 °
C ×2; neighbours 3 F at 1.34 Å, 1 C at 1.45 Å
C ×2; neighbours 1 S at 1.43 Å, 1 C at 1.45 Å
S ×2; neighbours 1 C at 1.43 Å, 3 F at 1.55 Å
F ×2; neighbours 1 C at 1.34 Å
F ×2; neighbours 1 S at 1.55 Å
F ×2; neighbours 1 S at 1.55 Å
F ×2; neighbours 1 C at 1.34 Å
F ×2; neighbours 1 C at 1.34 Å
F ×2; neighbours 1 S at 1.55 Å
Volume 122.8 Å³ per formula unit, formation energy -1.080 eV/atom

---

### C12SF10
Space group P4_12_12 (No. 92), 92 atoms in the conventional cell
Cell: a = 5.638 Å, c = 36.437 Å
C ×8; neighbours 1 F at 1.33 Å, 2 C at 1.38 Å
C ×8; neighbours 1 F at 1.33 Å, 2 C at 1.39 Å
C ×8; neighbours 1 F at 1.32 Å, 2 C at 1.38 Å
C ×8; neighbours 1 F at 1.33 Å, 2 C at 1.38 Å
C ×8; neighbours 1 F at 1.33 Å, 2 C at 1.38 Å
C ×8; neighbours 2 C at 1.39 Å, 1 S at 1.77 Å
S ×4; neighbours 2 C at 1.77 Å
F ×8; neighbours 1 C at 1.33 Å
F ×8; neighbours 1 C at 1.33 Å
F ×8; neighbours 1 C at 1.32 Å
F ×8; neighbours 1 C at 1.33 Å
F ×8; neighbours 1 C at 1.33 Å
Volume 289.5 Å³ per formula unit, formation energy -0.735 eV/atom

---

### CSbSF11
Space group C2/c (No. 15), 112 atoms in the conventional cell
Cell: a = 16.673 Å, b = 7.211 Å, c = 13.237 Å, β = 91.15 °
Sb ×8; neighbours 6 F at 1.86–1.91 Å
C ×8; neighbours 3 F at 1.30 Å, 1 S at 1.94 Å
S ×8; neighbours 2 F at 1.53 Å, 1 C at 1.94 Å
F ×8; neighbours 1 C at 1.30 Å
F ×8; neighbours 1 C at 1.30 Å
F ×8; neighbours 1 Sb at 1.86 Å
F ×8; neighbours 1 S at 1.53 Å
F ×8; neighbours 1 Sb at 1.91 Å
F ×8; neighbours 1 Sb at 1.91 Å
F ×8; neighbours 1 Sb at 1.88 Å
F ×8; neighbours 1 S at 1.53 Å
F ×8; neighbours 1 C at 1.31 Å
F ×8; neighbours 1 Sb at 1.86 Å
F ×8; neighbours 1 Sb at 1.86 Å
Volume 198.9 Å³ per formula unit, formation energy -1.962 eV/atom